Relaxed crystal structure (computed, from a machine-learned potential, ±3 kJ/mol per atom)

### Na10Sc6Ta2Si7S5O48
Space group P1 (No. 1), 234 atoms in the conventional cell
Cell: a = 8.925 Å, b = 15.431 Å, c = 22.230 Å, α = 89.86 °, β = 89.77 °, γ = 89.93 °
Na: neighbours 5 to 9 O at 2.25–3.04 Å
Sc: neighbours 6 O at 1.92–2.37 Å
Ta: neighbours 6 O at 1.84–2.22 Å
Si: neighbours 4 O at 1.57–1.70 Å
S: neighbours 4 O at 1.44–1.51 Å
O: neighbours 0 to 1 Si at 1.57–1.70 Å, 0 to 1 Sc at 1.92–2.37 Å, 0 to 3 Na at 2.25–3.04 Å, 0 to 1 S at 1.44–1.51 Å, 0 to 1 Ta at 1.84–2.22 Å
Volume 1020.4 Å³ per formula unit, formation energy -20737 kJ/mol